## Crystal structures (computed, ±5 kJ/mol per atom)

### Tm2Co3Si5
Space group C2/c (No. 15), 40 atoms in the conventional cell
Cell: a = 10.633 Å, b = 11.333 Å, c = 5.420 Å, β = 118.44 °
Tm ×8; neighbours 10 Si at 2.84–3.12 Å, 7 Co at 2.90–3.38 Å, 4 Tm at 3.72–4.13 Å
Co ×8; neighbours 5 Si at 2.24–2.35 Å, 5 Tm at 2.90–3.38 Å, 1 Co at 2.96 Å
Co ×4; neighbours 6 Si at 2.32–2.60 Å, 2 Co at 2.71 Å, 4 Tm at 3.20–3.29 Å
Si ×4; neighbours 3 Co at 2.24–2.37 Å, 2 Si at 2.47 Å, 4 Tm at 2.93–3.12 Å
Si ×4; neighbours 3 Co at 2.35–2.60 Å, 2 Si at 2.49 Å, 4 Tm at 2.94–3.06 Å
Si ×4; neighbours 4 Co at 2.27–2.31 Å, 4 Tm at 2.89–3.11 Å
Si ×8; neighbours 3 Co at 2.26–2.37 Å, 2 Si at 2.47–2.49 Å, 4 Tm at 2.84–3.06 Å
Volume 143.6 Å³ per formula unit, formation energy -719 kJ/mol

---

### ReF6
Space group I4/mmm (No. 139), 14 atoms in the conventional cell
Cell: a = 6.342 Å, c = 6.237 Å
Re ×2; neighbours 6 F at 1.81–1.84 Å
F ×4; neighbours 1 Re at 1.81 Å
F ×8; neighbours 1 Re at 1.84 Å
Volume 125.4 Å³ per formula unit, formation energy -1367 kJ/mol

---

### Li2CrVP4O14
Space group P1 (No. 1), 22 atoms in the conventional cell
Cell: a = 4.777 Å, b = 6.930 Å, c = 8.030 Å, α = 89.74 °, β = 89.76 °, γ = 70.98 °
Li ×1; neighbours 4 O at 1.94–2.03 Å
Li ×1; neighbours 4 O at 1.94–2.05 Å
V ×1; neighbours 6 O at 1.95–2.04 Å
Cr ×1; neighbours 6 O at 1.94–2.00 Å
P ×1; neighbours 4 O at 1.51–1.60 Å
P ×1; neighbours 4 O at 1.50–1.61 Å
P ×1; neighbours 4 O at 1.50–1.60 Å
P ×1; neighbours 4 O at 1.52–1.59 Å
O ×1; neighbours 1 P at 1.50 Å, 1 V at 1.95 Å
O ×1; neighbours 1 P at 1.51 Å, 1 Li at 2.01 Å, 1 V at 2.04 Å
O ×1; neighbours 1 P at 1.51 Å, 1 Li at 1.94 Å, 1 Cr at 2.00 Å
O ×1; neighbours 1 P at 1.51 Å, 1 Li at 2.01 Å, 1 V at 2.03 Å
O ×1; neighbours 1 P at 1.52 Å, 1 Li at 1.95 Å, 1 V at 2.00 Å
O ×1; neighbours 1 P at 1.52 Å, 1 V at 1.96 Å
O ×1; neighbours 2 P at 1.60 Å
O ×1; neighbours 2 P at 1.59–1.61 Å
O ×1; neighbours 1 P at 1.52 Å, 1 Cr at 1.94 Å
O ×1; neighbours 1 P at 1.51 Å, 1 Li at 1.94 Å, 1 Cr at 2.00 Å
O ×1; neighbours 1 P at 1.52 Å, 1 Cr at 1.97 Å, 1 Li at 2.03 Å
O ×1; neighbours 1 P at 1.52 Å, 1 Li at 1.95 Å, 1 V at 2.02 Å
O ×1; neighbours 1 P at 1.51 Å, 1 Cr at 1.98 Å, 1 Li at 2.05 Å
O ×1; neighbours 1 P at 1.50 Å, 1 Cr at 1.94 Å
Volume 251.3 Å³ per formula unit, formation energy -5499 kJ/mol